# Crystal structures (computed, ±0.05 eV/atom)

CeAuAl3
Space group I4mm (No. 107), 10 atoms in the conventional cell
Cell: a = 4.313 Å, c = 10.800 Å
Ce ×2 at 0.5000 0.5000 0.5084; neighbours 12 Al at 3.20–3.55 Å, 5 Au at 3.40–3.90 Å, 4 Ce at 4.31 Å
Al ×2 at 0.0000 0.0000 0.5982; neighbours 1 Au at 2.46 Å, 4 Al at 2.69 Å, 4 Ce at 3.20 Å
Al ×4 at 0.5000 0.0000 0.7478; neighbours 2 Au at 2.53 Å, 2 Al at 2.69 Å, 4 Ce at 3.37–3.55 Å
Au ×2 at 0.5000 0.5000 0.8700; neighbours 5 Al at 2.46–2.53 Å, 5 Ce at 3.40–3.90 Å
Volume 100.4 Å³ per formula unit, formation energy -0.685 eV/atom
Same arrangement of atoms: EuNiSi3, SrNiSi3, CaIrSi3, DyIrSi3

---

CeAu3Al7
Space group R-3c (No. 167), 66 atoms in the conventional cell
Cell: a = 8.068 Å, c = 21.051 Å
Ce ×6 at 0.3333 0.6667 0.1667; neighbours 6 Au at 3.25 Å, 12 Al at 3.31–3.37 Å
Al ×36 at 0.3229 0.8619 0.0297; neighbours 3 Au at 2.57–2.66 Å, 5 Al at 2.80–2.89 Å, 2 Ce at 3.31–3.37 Å
Al ×6 at 0.6667 0.3333 0.0833; neighbours 3 Au at 2.59 Å, 6 Al at 2.88 Å
Au ×18 at 0.6787 0.6787 0.2500; neighbours 7 Al at 2.57–2.66 Å, 2 Ce at 3.25 Å
Volume 197.8 Å³ per formula unit, formation energy -0.548 eV/atom
Same arrangement of atoms: TmAu3Al7, SmAu3Al7, TbAu3Al7, EuRh3Ge7

---

CeAuAl4Ge2
Space group R-3m (No. 166), 24 atoms in the conventional cell
Cell: a = 4.226 Å, c = 31.400 Å
Ce ×3 at 0.3333 0.6667 0.1667; neighbours 6 Ge at 3.05 Å, 6 Al at 3.61 Å, 6 Ce at 4.23 Å
Al ×6 at 0.0000 0.0000 0.0821; neighbours 3 Ge at 2.58 Å, 1 Au at 2.58 Å, 3 Ce at 3.61 Å
Al ×6 at 0.0000 0.0000 0.3088; neighbours 3 Au at 2.56 Å, 1 Ge at 2.63 Å, 3 Al at 2.89 Å
Ge ×6 at 0.0000 0.0000 0.2250; neighbours 4 Al at 2.58–2.63 Å, 3 Ce at 3.05 Å
Au ×3 at 0.6667 0.3333 0.3333; neighbours 8 Al at 2.56–2.58 Å
Volume 161.9 Å³ per formula unit, formation energy -0.510 eV/atom
Same arrangement of atoms: NdAuAl4Ge2


# Crystal structure (±0.7 kcal/mol per atom)

K2AlAuCl6
Space group Fm-3m (No. 225), 40 atoms in the conventional cell
Cell: a = 9.959 Å
K ×8 at 0.2500 0.7500 0.2500; neighbours 12 Cl at 3.53 Å
Al ×4 at 0.0000 0.0000 0.0000; neighbours 6 Cl at 2.31 Å
Au ×4 at 0.5000 0.0000 0.0000; neighbours 6 Cl at 2.67 Å
Cl ×24 at 0.2320 0.0000 0.0000; neighbours 1 Al at 2.31 Å, 1 Au at 2.67 Å, 4 K at 3.53 Å
Volume 246.9 Å³ per formula unit, formation energy -366 kcal/mol